# Crystal structure (computed, from a machine-learned potential, ±0.05 eV/atom)

### MnNiP
Space group F-43m (No. 216), 12 atoms in the conventional cell
Cell: a = 5.469 Å
Mn ×4 at 0.2500 0.2500 0.2500; neighbours 4 Ni at 2.37 Å, 6 P at 2.73 Å
Ni ×4 at 0.0000 0.0000 0.0000; neighbours 4 P at 2.37 Å, 4 Mn at 2.37 Å
P ×4 at 0.7500 0.2500 0.2500; neighbours 4 Ni at 2.37 Å, 6 Mn at 2.73 Å
Volume 40.9 Å³ per formula unit, formation energy −0.395 eV/atom